Crystal structures of Li2CoMn2O6 (calculated, ±1.7 kcal/mol)

1) P-1, 101.2 Å³ per formula unit, energy above the lowest 0.0 kcal/mol; a = 5.808 Å, b = 5.820 Å, c = 6.388 Å, α = 74.5 °, β = 76.8 °, γ = 88.4 °
   Li: 6 O at 2.00–2.26 Å
   Mn: 6 O at 1.86–2.19 Å
   Co: 6 O at 1.91–1.95 Å
   O: 1 to 3 Mn at 1.86–2.19 Å, 0 to 2 Co at 1.91–1.95 Å, 1 to 3 Li at 2.00–2.26 Å
2) Cmce, 108.1 Å³ per formula unit, energy above the lowest 11.4 kcal/mol; a = 8.650 Å, b = 4.969 Å, c = 10.057 Å
   Li: 4 O at 1.97–2.02 Å
   Mn: 6 O at 1.88–1.93 Å
   Co: 6 O at 2.03–2.11 Å
   O: 2 Mn at 1.88–1.93 Å, 1 Co at 2.03–2.11 Å, 0 to 2 Li at 1.97–2.02 Å

Crystal structures of MnCoSi (±0.5 kcal/mol)

1) F-43m, 39.5 Å³ per formula unit, energy above the lowest 21.9 kcal/mol; a = 5.406 Å
   Mn (0.250, 0.750, 0.750): 4 Co at 2.34 Å, 6 Si at 2.70 Å
   Co (0.500, 0.500, 0.000): 4 Si at 2.34 Å, 4 Mn at 2.34 Å
   Si (0.750, 0.750, 0.750): 4 Co at 2.34 Å, 6 Mn at 2.70 Å
2) P-3m1, 35.6 Å³ per formula unit, energy above the lowest 14.7 kcal/mol; a = 3.949 Å, c = 5.275 Å
   Mn (0.333, 0.667, 0.336): 6 Si at 2.44–2.89 Å, 5 Co at 2.49–2.73 Å, 3 Mn at 2.86 Å
   Co (0.667, 0.333, 0.146): 6 Si at 2.41–2.95 Å, 5 Mn at 2.49–2.73 Å, 3 Co at 2.75 Å
   Si (0.000, 0.000, 0.000): 6 Co at 2.41 Å, 2 Si at 2.64 Å, 6 Mn at 2.89 Å
   Si (0.000, 0.000, 0.500): 6 Mn at 2.44 Å, 2 Si at 2.64 Å, 6 Co at 2.95 Å
3) Pnma, 36.5 Å³ per formula unit, energy above the lowest 0.0 kcal/mol; a = 5.791 Å, b = 3.687 Å, c = 6.830 Å
   Mn (0.977, 0.750, 0.816): 5 Si at 2.54–2.56 Å, 6 Co at 2.68–2.75 Å, 6 Mn at 3.03–3.69 Å
   Co (0.658, 0.250, 0.941): 4 Si at 2.26–2.28 Å, 6 Mn at 2.68–2.75 Å, 2 Co at 2.72 Å
   Si (0.272, 0.250, 0.877): 4 Co at 2.26–2.28 Å, 5 Mn at 2.54–2.56 Å

Crystal structures of Li4Co3MnO8 (±7 meV/atom)

A) C2/m, 130.2 Å³ per formula unit, energy above the lowest 13 meV/atom; a = 9.895 Å, b = 5.602 Å, c = 5.014 Å, β = 110.5 °
   Li: 6 O at 1.97–2.19 Å
   Mn: 6 O at 1.93–2.11 Å
   Co: 6 O at 1.92 Å
   O: 2 to 3 Co at 1.92 Å, 3 Li at 1.97–2.19 Å, 0 to 1 Mn at 1.93–2.11 Å
B) C2/m, 129.9 Å³ per formula unit, energy above the lowest 0 meV/atom; a = 4.943 Å, b = 2.806 Å, c = 18.834 Å, β = 96.1 °
   Li: 6 O at 2.07–2.11 Å
   Mn: 6 O at 1.92–2.17 Å, 2 Mn at 2.81 Å
   Co: 6 O at 1.92 Å
   O: 0 to 3 Co at 1.92 Å, 3 Li at 2.07–2.11 Å, 0 to 3 Mn at 1.92–2.17 Å
C) P-1, 130.4 Å³ per formula unit, energy above the lowest 13 meV/atom; a = 4.878 Å, b = 5.682 Å, c = 5.685 Å, α = 60.8 °, β = 89.0 °, γ = 73.4 °
   Li: 6 O at 1.95–2.21 Å
   Mn: 6 O at 1.92–2.11 Å
   Co: 6 O at 1.91–1.95 Å
   O: 2 to 3 Co at 1.91–1.95 Å, 3 Li at 1.95–2.21 Å, 0 to 1 Mn at 1.92–2.11 Å